## Crystal structure (calculated, from a machine-learned potential, ±5 kJ/mol per atom)

ZnCuHAsO5
Space group Pnnm (No. 58), 36 atoms in the conventional cell
Cell: a = 8.515 Å, b = 8.530 Å, c = 5.929 Å
Zn ×4 at 0.1262 0.3614 0.0000; neighbours 5 O at 1.98–2.09 Å
Cu ×4 at 0.0000 0.0000 0.2490; neighbours 6 O at 1.97–2.41 Å
As ×4 at 0.2468 0.2368 0.5000; neighbours 4 O at 1.67–1.70 Å
H ×4 at 0.2048 0.0758 0.0000; neighbours 1 O at 0.97 Å
O ×4 at 0.0782 0.1299 0.5000; neighbours 1 As at 1.70 Å, 2 Cu at 1.97 Å
O ×4 at 0.0991 0.1177 0.0000; neighbours 1 H at 0.97 Å, 2 Cu at 1.97 Å, 1 Zn at 2.09 Å
O ×4 at 0.3942 0.1057 0.5000; neighbours 1 As at 1.68 Å, 2 Zn at 2.00–2.09 Å
O ×8 at 0.2584 0.3534 0.2739; neighbours 1 As at 1.67 Å, 1 Zn at 1.98 Å, 1 Cu at 2.41 Å
Volume 107.7 Å³ per formula unit, formation energy -1234 kJ/mol

* * *

## Crystal structures

Ho2CuAs3
Space group Cm (No. 8), 12 atoms in the conventional cell
Cell: a = 15.956 Å, b = 3.959 Å, c = 4.038 Å, β = 90.32 °
Ho ×2 at 0.1568 0.0000 0.3117
Ho ×2 at 0.4248 0.5000 0.7863
Cu ×2 at 0.2937 0.5000 0.3116
As ×2 at 0.3813 0.0000 0.2674
As ×2 at 0.2089 0.5000 0.8079
As ×2 at 0.5345 0.0000 0.5151
Volume 127.5 Å³ per formula unit, formation energy -597 kJ/mol

HoCuAs2
Space group P4/nmm (No. 129), 8 atoms in the conventional cell, origin choice 2
Cell: a = 3.863 Å, c = 9.713 Å
Ho ×2 at 0.2500 0.2500 0.7639
Cu ×2 at 0.2500 0.7500 0.5000
As ×2 at 0.7500 0.2500 0.0000
As ×2 at 0.7500 0.7500 0.6638
Volume 72.5 Å³ per formula unit, formation energy -375 kJ/mol

CuIn2AsSe2
Space group I-4m2 (No. 119), 12 atoms in the conventional cell
Cell: a = 4.172 Å, c = 17.416 Å
In ×4 at 0.0000 0.5000 0.5884
Cu ×2 at 0.0000 0.5000 0.2500
As ×2 at 0.5000 0.5000 0.5000
Se ×4 at 0.0000 0.0000 0.3222
Volume 151.6 Å³ per formula unit, formation energy -289 kJ/mol

K5CuAs2
Space group P6_3/mmc (No. 194), 16 atoms in the conventional cell
Cell: a = 5.684 Å, c = 18.703 Å
K ×4 at 0.3333 0.6667 0.5499
K ×4 at 0.0000 0.0000 0.1453
K ×2 at 0.3333 0.6667 0.7500
Cu ×2 at 0.3333 0.6667 0.2500
As ×4 at 0.3333 0.6667 0.3740
Volume 261.6 Å³ per formula unit, formation energy -329 kJ/mol

KCu4As2
Space group R-3m (No. 166), 21 atoms in the conventional cell
Cell: a = 4.092 Å, c = 25.621 Å
K ×3 at 0.6667 0.3333 0.3333
Cu ×6 at 0.0000 0.0000 0.1446
Cu ×6 at 0.3333 0.6667 0.1116
As ×6 at 0.0000 0.0000 0.2418
Volume 123.8 Å³ per formula unit, formation energy -163 kJ/mol

K3Cu3As2
Space group R-3m (No. 166), 24 atoms in the conventional cell
Cell: a = 5.744 Å, c = 20.372 Å
K ×6 at 0.3333 0.6667 0.7569
K ×3 at 0.6667 0.3333 0.8333
Cu ×9 at 0.5000 0.0000 0.0000
As ×6 at 0.0000 0.0000 0.7482
Volume 194.0 Å³ per formula unit, formation energy -305 kJ/mol